CrFeN2 polymorphs (computed, machine-learned potential, ±7 meV/atom)

a) Pbca, 39.7 Å³ per formula unit, relative energy 145 meV/atom; a = 4.977 Å, b = 10.186 Å, c = 12.532 Å
   Cr (0.253, 0.012, 0.965): 5 N at 1.91–2.06 Å, 1 Cr at 2.55 Å, 1 Fe at 2.63 Å
   Cr (0.196, 0.321, 0.835): 5 N at 1.92–2.23 Å, 1 Cr at 2.55 Å, 1 Fe at 2.61 Å
   Fe (0.793, 0.056, 0.812): 4 N at 1.87–1.95 Å, 1 Fe at 2.60 Å
   Fe (0.742, 0.265, 0.929): 4 N at 1.86–1.93 Å, 1 Fe at 2.60 Å, 2 Cr at 2.61–2.63 Å
   N (0.046, 0.356, 0.990): 2 Fe at 1.87–1.93 Å, 3 Cr at 1.91–2.11 Å
   N (0.551, 0.425, 0.904): 2 Fe at 1.91–1.93 Å, 3 Cr at 1.92–2.23 Å
   N (0.869, 0.239, 0.791): 2 Fe at 1.86–1.92 Å, 2 Cr at 1.92–1.98 Å
   N (0.581, 0.500, 0.679): 2 Fe at 1.87–1.95 Å, 2 Cr at 1.92–1.99 Å
b) P6_3/mmc, 34.4 Å³ per formula unit, relative energy 0 meV/atom; a = 2.787 Å, c = 10.238 Å
   Cr (0.667, 0.333, 0.250): 6 N at 2.01 Å
   Fe (0.000, 0.000, 0.000): 6 N at 2.10 Å
   N (0.667, 0.333, 0.868): 3 Cr at 2.01 Å, 3 Fe at 2.10 Å

CrFeO4 polymorphs (±0.9 kcal/mol)

A) C2/m, 71.2 Å³ per formula unit, energy above the lowest 1.2 kcal/mol
   Cr: 4 O at 1.65–1.79 Å
   Fe: 6 O at 1.92–2.12 Å
   O: 1 Cr at 1.65–1.79 Å, 1 to 3 Fe at 1.92–2.12 Å
B) Cmcm, 69.5 Å³ per formula unit, energy above the lowest 0.0 kcal/mol
   Cr: 4 O at 1.65–1.74 Å
   Fe: 6 O at 1.98–2.03 Å
   O: 1 Cr at 1.65–1.74 Å, 1 to 2 Fe at 1.98–2.03 Å

CrFeP2O8 polymorphs (±1.9 kcal/mol)

a) R3, 137.6 Å³ per formula unit, energy above the lowest 7.0 kcal/mol; a = 8.484 Å, c = 19.872 Å
   Cr: 6 O at 1.91–2.04 Å
   Fe: 6 O at 1.89–2.09 Å
   P: 4 O at 1.50–1.56 Å
   O: 1 P at 1.50–1.56 Å, 0 to 1 Fe at 1.89–2.09 Å, 0 to 2 Cr at 1.91–2.04 Å
b) P2_1/m, 129.9 Å³ per formula unit, energy above the lowest 0.0 kcal/mol; a = 4.714 Å, b = 5.667 Å, c = 9.728 Å, β = 91.1 °
   Cr: 6 O at 1.92–2.04 Å
   Fe: 6 O at 1.90–2.12 Å
   P: 4 O at 1.50–1.57 Å
   O: 1 P at 1.50–1.57 Å, 0 to 1 Cr at 1.92–2.04 Å, 0 to 1 Fe at 1.90–2.12 Å